Crystal structure (calculated, machine-learned potential, ±0.05 eV per atom)

### Ho2Pd2Si
Space group Pnnm (No. 58), 20 atoms in the conventional cell
Cell: a = 7.324 Å, b = 13.745 Å, c = 4.135 Å
Ho ×4 at 0.0292 0.3738 0.0000
Ho ×4 at 0.9514 0.1306 0.0000
Si ×4 at 0.6561 0.4720 0.0000
Pd ×4 at 0.6653 0.2772 0.0000
Pd ×4 at 0.6812 0.9847 0.0000
Volume 104.1 Å³ per formula unit, formation energy -4.02 eV per formula unit

---

Crystal structures (±0.05 eV/atom)

Zr5AgPb3
Space group P6_3/mcm (No. 193), 18 atoms in the conventional cell
Cell: a = 8.735 Å, c = 5.925 Å
Zr ×4 at 0.3333 0.6667 0.5000
Zr ×6 at 0.7199 0.0000 0.2500
Ag ×2 at 0.0000 0.0000 0.5000
Pb ×6 at 0.3779 0.0000 0.2500
Volume 195.7 Å³ per formula unit, formation energy -0.402 eV/atom

---

Na2CoS2
Space group Ibam (No. 72), 20 atoms in the conventional cell
Cell: a = 6.356 Å, b = 11.061 Å, c = 5.815 Å
Na ×8 at 0.6484 0.1441 0.5000
Co ×4 at 0.5000 0.5000 0.7500
S ×8 at 0.2886 0.3906 0.0000
Volume 102.2 Å³ per formula unit, formation energy -0.958 eV/atom

---

LiAlO3
Space group Pm-3m (No. 221), 5 atoms in the conventional cell
Cell: a = 3.667 Å
Li ×1 at 0.5000 0.5000 0.5000
Al ×1 at 0.0000 0.0000 0.0000
O ×3 at 0.0000 0.0000 0.5000
Volume 49.3 Å³ per formula unit, formation energy -1.820 eV/atom
Same arrangement of atoms: CdRuO3, ZnNF3

---

BaBr2O6
Space group C2/c (No. 15), 36 atoms in the conventional cell
Cell: a = 12.313 Å, b = 7.778 Å, c = 8.550 Å, β = 129.79 °
Ba ×4 at 0.5000 0.3582 0.7500
Br ×8 at 0.1906 0.4889 0.6829
O ×8 at 0.1442 0.9408 0.1546
O ×8 at 0.3112 0.9077 0.9980
O ×8 at 0.0949 0.3351 0.0830
Volume 157.3 Å³ per formula unit, formation energy -0.820 eV/atom

---

Pu2SO2
Space group P-3m1 (No. 164), 5 atoms in the conventional cell
Cell: a = 3.895 Å, c = 6.713 Å
Pu ×2 at 0.6667 0.3333 0.2224
S ×1 at 0.0000 0.0000 0.5000
O ×2 at 0.3333 0.6667 0.1281
Volume 88.2 Å³ per formula unit, formation energy -3.197 eV/atom
Same arrangement of atoms: Ho2SeO2, Nd2SO2, Ce2N2Se, SrZn2N2

---

GdZrF7
Space group P2_1 (No. 4), 18 atoms in the conventional cell
Cell: a = 6.099 Å, b = 5.762 Å, c = 8.255 Å, β = 102.74 °
Gd ×2 at 0.3451 0.8016 0.8129
Zr ×2 at 0.1869 0.7924 0.2751
F ×2 at 0.5508 0.6102 0.0240
F ×2 at 0.0556 0.0552 0.7319
F ×2 at 0.0584 0.5321 0.7444
F ×2 at 0.5638 0.5235 0.7109
F ×2 at 0.2372 0.8003 0.5224
F ×2 at 0.1404 0.7884 0.0272
F ×2 at 0.6032 0.0200 0.7101
Volume 141.5 Å³ per formula unit, formation energy -4.140 eV/atom

---

Ta2CrTc
Space group P4/mmm (No. 123), 4 atoms in the conventional cell
Cell: a = 4.427 Å, c = 3.131 Å
Ta ×2 at 0.0000 0.5000 0.0000
Cr ×1 at 0.5000 0.5000 0.5000
Tc ×1 at 0.0000 0.0000 0.5000
Volume 61.4 Å³ per formula unit, formation energy -0.284 eV/atom
Same arrangement of atoms: TiNbOs2, MgHfCu2, Mg2RhCd, Ta2MnTc

---

TlCl2
Space group Cm (No. 8), 12 atoms in the conventional cell
Cell: a = 12.034 Å, b = 3.977 Å, c = 8.191 Å, β = 114.75 °
Tl ×2 at 0.3787 0.5000 0.8536
Tl ×2 at 0.2339 0.0000 0.2357
Cl ×2 at 0.3891 0.5000 0.3056
Cl ×2 at 0.2410 0.0000 0.5379
Cl ×2 at 0.6917 0.5000 0.9137
Cl ×2 at 0.0657 0.5000 0.1536
Volume 89.0 Å³ per formula unit, formation energy -0.895 eV/atom